Crystal structure (calculated, from a machine-learned potential, ±3 kJ/mol per atom)

MgLaFeWO6
Space group Pc (No. 7), 20 atoms in the conventional cell
Cell: a = 5.363 Å, b = 5.503 Å, c = 9.556 Å, β = 123.70 °
La ×2 at 0.2477 0.7053 0.2481; neighbours 10 O at 2.37–3.30 Å
Mg ×2 at 0.7895 0.1942 0.2898; neighbours 6 O at 2.04–2.40 Å
Fe ×2 at 0.9999 0.7493 0.5007; neighbours 6 O at 1.98–2.22 Å
W ×2 at 0.5021 0.7484 0.9985; neighbours 6 O at 1.88–2.09 Å
O ×2 at 0.3944 0.7092 0.7598; neighbours 1 W at 2.03 Å, 1 Mg at 2.04 Å, 1 Fe at 2.20 Å, 2 La at 2.40–3.30 Å
O ×2 at 0.1228 0.5519 0.9409; neighbours 1 Fe at 1.98 Å, 1 Mg at 2.09 Å, 1 W at 2.09 Å, 2 La at 2.69–2.76 Å
O ×2 at 0.7162 0.5530 0.5653; neighbours 1 W at 1.91 Å, 1 Fe at 2.22 Å, 1 Mg at 2.40 Å, 2 La at 2.77 Å
O ×2 at 0.6595 0.1717 0.7365; neighbours 1 W at 1.99 Å, 1 Mg at 2.10 Å, 1 Fe at 2.19 Å, 2 La at 2.37–3.17 Å
O ×2 at 0.8389 0.0622 0.5302; neighbours 1 W at 1.96 Å, 1 Fe at 2.01 Å, 1 Mg at 2.28 Å, 1 La at 2.39 Å
O ×2 at 0.2290 0.0074 0.9302; neighbours 1 W at 1.88 Å, 1 Fe at 2.16 Å, 1 Mg at 2.25 Å, 1 La at 2.39 Å
Volume 117.3 Å³ per formula unit, formation energy -2469 kJ/mol